## Relaxed crystal structures (computed, machine-learned potential, ±0.05 eV per atom)

NdSm3Sb3
Space group Cc (No. 9), 28 atoms in the conventional cell
Cell: a = 9.325 Å, b = 13.188 Å, c = 8.075 Å, β = 125.26 °
Nd ×4 at 0.5725 0.9279 0.0001; neighbours 6 Sb at 3.12–3.34 Å, 9 Sm at 3.58–4.47 Å, 2 Nd at 4.46 Å
Sm ×4 at 0.3224 0.8226 0.4997; neighbours 6 Sb at 3.11–3.34 Å, 8 Sm at 3.58–4.47 Å, 3 Nd at 3.58–4.04 Å
Sm ×4 at 0.5002 0.5003 0.1451; neighbours 6 Sb at 3.11–3.34 Å, 8 Sm at 3.57–4.47 Å, 3 Nd at 3.58–4.47 Å
Sm ×4 at 0.6051 0.7501 0.3551; neighbours 6 Sb at 3.11–3.34 Å, 8 Sm at 3.57–4.47 Å, 3 Nd at 3.58–4.47 Å
Sb ×4 at 0.7506 0.8745 0.7506; neighbours 6 Sm at 3.11–3.34 Å, 2 Nd at 3.12–3.34 Å
Sb ×4 at 0.3114 0.0628 0.6244; neighbours 6 Sm at 3.11–3.34 Å, 2 Nd at 3.13 Å
Sb ×4 at 0.4377 0.6875 0.8750; neighbours 6 Sm at 3.12–3.34 Å, 2 Nd at 3.34 Å
Volume 202.7 Å³ per formula unit, formation energy -9.09 eV per formula unit

---

CaB3O12
Space group P-1 (No. 2), 64 atoms in the conventional cell
Cell: a = 9.486 Å, b = 9.904 Å, c = 10.088 Å, α = 89.99 °, β = 89.99 °, γ = 81.67 °
Ca ×2 at 0.5471 0.0437 0.3338; neighbours 8 O at 2.40–2.57 Å
Ca ×2 at 0.9529 0.9569 0.8338; neighbours 8 O at 2.40–2.57 Å
B ×2 at 0.6046 0.2664 0.0480; neighbours 3 O at 1.35–1.39 Å
B ×2 at 0.8962 0.7349 0.5475; neighbours 3 O at 1.35–1.39 Å
B ×2 at 0.8475 0.2050 0.9791; neighbours 4 O at 1.40–1.48 Å
B ×2 at 0.6532 0.7956 0.4787; neighbours 4 O at 1.40–1.48 Å
B ×2 at 0.7341 0.0563 0.1258; neighbours 4 O at 1.40–1.51 Å
B ×2 at 0.7659 0.9444 0.6259; neighbours 4 O at 1.40–1.51 Å
O ×2 at 0.7217 0.2975 0.9862; neighbours 2 B at 1.35–1.40 Å
O ×2 at 0.7794 0.7035 0.4855; neighbours 2 B at 1.35–1.40 Å
O ×2 at 0.6024 0.1469 0.1192; neighbours 2 B at 1.39–1.43 Å, 1 Ca at 2.48 Å
O ×2 at 0.8979 0.8542 0.6191; neighbours 2 B at 1.39–1.43 Å, 1 Ca at 2.48 Å
O ×2 at 0.8328 0.0655 0.0237; neighbours 2 B at 1.40–1.48 Å, 2 Ca at 2.40–2.47 Å
O ×2 at 0.6673 0.9350 0.5237; neighbours 2 B at 1.40–1.48 Å, 2 Ca at 2.40–2.47 Å
O ×2 at 0.4800 0.3551 0.0435; neighbours 1 B at 1.37 Å
O ×2 at 0.0211 0.6465 0.5429; neighbours 1 B at 1.37 Å
O ×2 at 0.9507 0.1985 0.8745; neighbours 1 B at 1.43 Å, 1 O at 1.54 Å, 1 Ca at 2.42 Å
O ×2 at 0.5500 0.8020 0.3742; neighbours 1 B at 1.43 Å, 1 O at 1.54 Å, 1 Ca at 2.42 Å
O ×2 at 0.9872 0.2377 0.0170; neighbours 1 B at 1.46 Å, 1 O at 1.54 Å, 1 Ca at 2.45 Å
O ×2 at 0.5138 0.7622 0.5166; neighbours 1 B at 1.46 Å, 1 O at 1.54 Å, 1 Ca at 2.45 Å
O ×2 at 0.7300 0.9293 0.1924; neighbours 1 B at 1.43 Å, 1 O at 1.55 Å, 1 Ca at 2.40 Å
O ×2 at 0.7695 0.0713 0.6928; neighbours 1 B at 1.43 Å, 1 O at 1.54 Å, 1 Ca at 2.40 Å
O ×2 at 0.7969 0.0429 0.2635; neighbours 1 B at 1.51 Å, 1 O at 1.55 Å, 2 Ca at 2.47–2.57 Å
O ×2 at 0.7031 0.9572 0.7635; neighbours 1 B at 1.51 Å, 1 O at 1.54 Å, 2 Ca at 2.47–2.57 Å
O ×2 at 0.2056 0.3402 0.1827; neighbours 1 O at 1.20 Å
O ×2 at 0.2957 0.6591 0.6817; neighbours 1 O at 1.20 Å
O ×2 at 0.1190 0.4420 0.8049; neighbours 1 O at 1.21 Å
O ×2 at 0.3814 0.5605 0.3027; neighbours 1 O at 1.21 Å
O ×2 at 0.2306 0.3756 0.8369; neighbours 1 O at 1.21 Å
O ×2 at 0.2693 0.6243 0.3369; neighbours 1 O at 1.21 Å
O ×2 at 0.1707 0.4452 0.1232; neighbours 1 O at 1.20 Å
O ×2 at 0.3302 0.5539 0.6224; neighbours 1 O at 1.20 Å
Volume 234.4 Å³ per formula unit, formation energy -23.24 eV per formula unit

---

V3Si
Space group Pm-3n (No. 223), 8 atoms in the conventional cell
Cell: a = 4.704 Å
V ×6 at 0.7500 0.5000 0.0000; neighbours 10 V at 2.35–2.88 Å, 4 Si at 2.63 Å
Si ×2 at 0.5000 0.5000 0.5000; neighbours 12 V at 2.63 Å
Volume 52.1 Å³ per formula unit, formation energy -1.78 eV per formula unit
Same arrangement of atoms: ZrMo3, Nb3Bi, Cr3Rh, Mo3Ir

---

BaFeBP2O9
Space group P-1 (No. 2), 28 atoms in the conventional cell
Cell: a = 5.252 Å, b = 7.987 Å, c = 8.153 Å, α = 88.66 °, β = 87.93 °, γ = 79.83 °
Ba ×2 at 0.7277 0.1343 0.3091; neighbours 12 O at 2.75–3.57 Å
Fe ×2 at 0.2761 0.7901 0.1945; neighbours 6 O at 1.80–2.21 Å
B ×2 at 0.1254 0.4558 0.2608; neighbours 4 O at 1.37–1.53 Å
P ×2 at 0.2016 0.2950 0.5736; neighbours 4 O at 1.53–1.55 Å
P ×2 at 0.2238 0.1862 0.0551; neighbours 4 O at 1.51–1.56 Å
O ×2 at 0.4525 0.1879 0.6324; neighbours 1 P at 1.53 Å, 1 Fe at 2.07 Å, 2 Ba at 2.92–2.96 Å
O ×2 at 0.0153 0.8104 0.4148; neighbours 1 P at 1.53 Å, 1 Fe at 2.21 Å, 2 Ba at 2.75–2.89 Å
O ×2 at 0.1298 0.4638 0.6649; neighbours 1 B at 1.49 Å, 1 P at 1.54 Å, 1 Ba at 3.43 Å
O ×2 at 0.2637 0.3362 0.3916; neighbours 1 B at 1.53 Å, 1 P at 1.55 Å, 2 Ba at 2.75–3.57 Å
O ×2 at 0.0799 0.1408 0.9099; neighbours 1 P at 1.51 Å, 1 Fe at 2.06 Å, 1 Ba at 2.88 Å
O ×2 at 0.4971 0.2147 0.0096; neighbours 1 P at 1.52 Å, 1 Fe at 2.01 Å, 1 Ba at 2.78 Å
O ×2 at 0.2458 0.0500 0.1938; neighbours 1 P at 1.54 Å, 1 Fe at 2.05 Å, 2 Ba at 2.82–2.92 Å
O ×2 at 0.0523 0.3452 0.1338; neighbours 1 B at 1.48 Å, 1 P at 1.56 Å, 1 Ba at 2.92 Å
O ×2 at 0.2876 0.5638 0.2052; neighbours 1 B at 1.37 Å, 1 Fe at 1.80 Å
Volume 168.2 Å³ per formula unit, formation energy -37.31 eV per formula unit

---

MgV8O8F8
Space group P1 (No. 1), 25 atoms in the conventional cell
Cell: a = 4.825 Å, b = 5.561 Å, c = 10.138 Å, α = 96.05 °, β = 91.45 °, γ = 92.05 °
Mg ×1 at 0.5153 0.6154 0.3716; neighbours 2 F at 1.91–1.95 Å, 4 O at 1.98–2.07 Å
V ×1 at 0.5008 0.7428 0.7336; neighbours 3 O at 1.88–1.99 Å, 3 F at 2.02–2.10 Å
V ×1 at 0.5156 0.4925 0.9958; neighbours 4 O at 1.94–2.09 Å, 2 F at 2.02–2.04 Å
V ×1 at 0.5164 0.1925 0.2432; neighbours 3 F at 2.03–2.21 Å, 3 O at 2.05–2.17 Å
V ×1 at 0.5142 0.0428 0.5130; neighbours 4 O at 1.90–2.08 Å, 2 F at 2.01–2.27 Å
V ×1 at 0.9978 0.2582 0.7668; neighbours 3 O at 1.90–2.01 Å, 3 F at 2.03–2.07 Å, 1 V at 2.84 Å
V ×1 at 0.0292 0.7251 0.2249; neighbours 3 O at 1.86–1.99 Å, 3 F at 2.00–2.23 Å
V ×1 at 0.0117 0.5015 0.5059; neighbours 4 F at 2.04–2.16 Å, 2 O at 2.05 Å
V ×1 at 0.0141 0.9900 0.9906; neighbours 4 F at 1.94–2.00 Å, 2 O at 1.95–1.98 Å, 1 V at 2.84 Å
O ×1 at 0.8367 0.2741 0.9367; neighbours 3 V at 1.90–2.06 Å
O ×1 at 0.6779 0.5335 0.1859; neighbours 3 V at 1.98–2.17 Å, 1 Mg at 2.07 Å
O ×1 at 0.6611 0.3106 0.4315; neighbours 3 V at 1.90–2.05 Å, 1 Mg at 2.00 Å
O ×1 at 0.6980 0.0395 0.6842; neighbours 3 V at 1.93–1.99 Å
O ×1 at 0.3630 0.7131 0.5575; neighbours 3 V at 1.88–2.05 Å, 1 Mg at 2.07 Å
O ×1 at 0.3322 0.9126 0.3302; neighbours 1 Mg at 1.98 Å, 3 V at 1.99–2.08 Å
O ×1 at 0.3364 0.4693 0.8216; neighbours 3 V at 1.94–2.01 Å
O ×1 at 0.1970 0.7150 0.0610; neighbours 3 V at 1.86–2.09 Å
F ×1 at 0.8461 0.8020 0.4244; neighbours 1 Mg at 1.91 Å, 3 V at 2.11–2.27 Å
F ×1 at 0.8363 0.5466 0.6893; neighbours 3 V at 2.02–2.06 Å
F ×1 at 0.8536 0.0219 0.1704; neighbours 3 V at 1.99–2.03 Å
F ×1 at 0.6935 0.7873 0.9230; neighbours 3 V at 1.95–2.10 Å
F ×1 at 0.3364 0.1905 0.0567; neighbours 3 V at 1.94–2.06 Å
F ×1 at 0.1782 0.4287 0.3105; neighbours 1 Mg at 1.95 Å, 3 V at 2.08–2.21 Å
F ×1 at 0.1920 0.9569 0.8137; neighbours 3 V at 2.00–2.07 Å
F ×1 at 0.1799 0.2136 0.5830; neighbours 3 V at 2.01–2.07 Å
Volume 270.2 Å³ per formula unit, formation energy -67.56 eV per formula unit

---

La2MnSe2O2
Space group Pnma (No. 62), 56 atoms in the conventional cell
Cell: a = 17.486 Å, b = 3.987 Å, c = 16.476 Å
La ×4 at 0.0907 0.7500 0.9767; neighbours 4 O at 2.37–2.46 Å, 4 Se at 3.20–3.45 Å
La ×4 at 0.0906 0.2500 0.4829; neighbours 4 O at 2.37–2.42 Å, 4 Se at 3.23–3.41 Å
La ×4 at 0.0832 0.7500 0.6777; neighbours 3 O at 2.34–2.37 Å, 5 Se at 3.08–3.39 Å
La ×4 at 0.0859 0.2500 0.1713; neighbours 3 O at 2.31–2.37 Å, 5 Se at 3.13–3.29 Å
Mn ×4 at 0.7513 0.7500 0.3864; neighbours 2 O at 1.98 Å, 4 Se at 2.89–2.92 Å
Mn ×4 at 0.2770 0.2500 0.8346; neighbours 4 Se at 2.55–2.61 Å
Se ×4 at 0.7488 0.7500 0.0131; neighbours 3 Mn at 2.55–2.89 Å, 4 La at 3.41–3.45 Å
Se ×4 at 0.0737 0.7500 0.3300; neighbours 1 Mn at 2.61 Å, 6 La at 3.23–3.39 Å
Se ×4 at 0.0632 0.2500 0.8276; neighbours 6 La at 3.19–3.28 Å
Se ×4 at 0.7482 0.7500 0.7568; neighbours 4 Mn at 2.55–2.92 Å, 2 La at 3.08–3.13 Å
O ×4 at 0.1381 0.7500 0.1170; neighbours 1 Mn at 1.98 Å, 3 La at 2.37–2.46 Å
O ×4 at 0.1350 0.2500 0.6221; neighbours 1 Mn at 1.99 Å, 3 La at 2.37–2.42 Å
O ×4 at 0.4541 0.7500 0.5377; neighbours 4 La at 2.31–2.40 Å
O ×4 at 0.4564 0.2500 0.0421; neighbours 4 La at 2.34–2.38 Å
Volume 143.6 Å³ per formula unit, formation energy -18.99 eV per formula unit

---

TiP2O7
Space group P2_1/c (No. 14), 40 atoms in the conventional cell
Cell: a = 8.632 Å, b = 5.135 Å, c = 13.126 Å, β = 116.73 °
Ti ×4 at 0.2722 0.2518 0.5364; neighbours 6 O at 1.91–1.95 Å
P ×4 at 0.1622 0.7405 0.6386; neighbours 4 O at 1.50–1.59 Å
P ×4 at 0.6893 0.2635 0.1155; neighbours 4 O at 1.50–1.59 Å
O ×4 at 0.2414 0.4749 0.6440; neighbours 1 P at 1.51 Å, 1 Ti at 1.93 Å
O ×4 at 0.2699 0.9556 0.6232; neighbours 1 P at 1.52 Å, 1 Ti at 1.91 Å
O ×4 at 0.4807 0.7722 0.8790; neighbours 1 P at 1.51 Å, 1 Ti at 1.91 Å
O ×4 at 0.7079 0.5356 0.0790; neighbours 1 P at 1.51 Å, 1 Ti at 1.95 Å
O ×4 at 0.8379 0.2192 0.2417; neighbours 2 P at 1.59 Å
O ×4 at 0.7238 0.0592 0.0464; neighbours 1 P at 1.50 Å, 1 Ti at 1.93 Å
O ×4 at 0.0244 0.2397 0.4480; neighbours 1 P at 1.50 Å, 1 Ti at 1.92 Å
Volume 129.9 Å³ per formula unit, formation energy -27.47 eV per formula unit

---

Rb2MoP2O9
Space group C2/c (No. 15), 112 atoms in the conventional cell
Cell: a = 14.128 Å, b = 8.129 Å, c = 15.617 Å, β = 98.06 °
Rb ×8 at 0.8528 0.3381 0.7604; neighbours 10 O at 2.80–3.49 Å
Rb ×8 at 0.8597 0.4135 0.0170; neighbours 9 O at 2.87–3.52 Å
Mo ×8 at 0.6126 0.3619 0.6348; neighbours 6 O at 1.70–2.16 Å
P ×8 at 0.9630 0.1957 0.5753; neighbours 4 O at 1.49–1.60 Å
P ×8 at 0.6234 0.4206 0.8424; neighbours 4 O at 1.48–1.61 Å
O ×8 at 0.9738 0.3490 0.6277; neighbours 1 P at 1.49 Å, 4 Rb at 2.80–3.52 Å
O ×8 at 0.8773 0.0891 0.6036; neighbours 2 P at 1.60 Å, 1 Rb at 3.23 Å
O ×8 at 0.7140 0.3351 0.8754; neighbours 1 P at 1.48 Å, 3 Rb at 2.84–2.91 Å
O ×8 at 0.6457 0.1806 0.6845; neighbours 1 Mo at 1.70 Å, 2 Rb at 2.91–3.26 Å
O ×8 at 0.7185 0.4360 0.6108; neighbours 1 Mo at 1.70 Å, 2 Rb at 2.90 Å
O ×8 at 0.5720 0.2587 0.5197; neighbours 1 P at 1.54 Å, 1 Mo at 1.99 Å, 2 Rb at 3.05–3.30 Å
O ×8 at 0.5339 0.3255 0.8538; neighbours 1 P at 1.51 Å, 1 Mo at 2.12 Å, 1 Rb at 3.04 Å
O ×8 at 0.5519 0.4100 0.0818; neighbours 1 P at 1.51 Å, 1 Mo at 2.16 Å, 2 Rb at 3.32–3.38 Å
O ×8 at 0.6187 0.4841 0.7482; neighbours 1 P at 1.55 Å, 1 Mo at 2.02 Å, 2 Rb at 2.91–3.49 Å
Volume 222.0 Å³ per formula unit, formation energy -34.06 eV per formula unit

---

## Relaxed crystal structure (±1.2 kcal/mol per atom)

### Dy8Rh5C12
Space group C2/m (No. 12), 50 atoms in the conventional cell
Cell: a = 27.758 Å, b = 3.517 Å, c = 7.313 Å, β = 94.30 °
Dy ×4 at 0.7058 0.0000 0.6159; neighbours 9 C at 2.41–2.78 Å, 2 Rh at 3.07 Å, 10 Dy at 3.52–4.70 Å
Dy ×4 at 0.6991 0.0000 0.1093; neighbours 9 C at 2.33–2.88 Å, 2 Rh at 3.08 Å, 10 Dy at 3.52–4.64 Å
Dy ×4 at 0.5879 0.0000 0.3307; neighbours 6 C at 2.57–2.63 Å, 6 Rh at 2.86–3.32 Å, 7 Dy at 3.52–3.97 Å
Dy ×4 at 0.5471 0.0000 0.7985; neighbours 6 C at 2.61–3.27 Å, 6 Rh at 2.82–3.02 Å, 8 Dy at 3.52–4.70 Å
Rh ×2 at 0.0000 0.0000 0.5000; neighbours 2 C at 1.96 Å, 8 Dy at 3.02–3.32 Å, 4 Rh at 3.27–3.52 Å
Rh ×4 at 0.8891 0.0000 0.0033; neighbours 2 C at 2.00 Å, 3 Rh at 2.70–3.52 Å, 6 Dy at 2.82–3.11 Å
Rh ×4 at 0.8845 0.0000 0.3703; neighbours 2 C at 2.08–2.33 Å, 4 Rh at 2.70–3.52 Å, 6 Dy at 2.86–3.07 Å
C ×4 at 0.9778 0.0000 0.7477; neighbours 1 C at 1.29 Å, 1 Rh at 1.96 Å, 4 Dy at 2.57–2.61 Å
C ×4 at 0.9522 0.0000 0.8879; neighbours 1 C at 1.29 Å, 1 Rh at 2.00 Å, 6 Dy at 2.57–3.27 Å
C ×4 at 0.8315 0.0000 0.1529; neighbours 1 C at 1.33 Å, 2 Rh at 2.01–2.08 Å, 4 Dy at 2.69 Å
C ×4 at 0.7833 0.0000 0.1355; neighbours 1 C at 1.33 Å, 5 Dy at 2.33–2.58 Å
C ×4 at 0.8415 0.0000 0.6316; neighbours 1 C at 1.35 Å, 1 Rh at 2.33 Å, 6 Dy at 2.63–2.88 Å
C ×4 at 0.7928 0.0000 0.6332; neighbours 1 C at 1.35 Å, 5 Dy at 2.41–2.57 Å
Volume 356.0 Å³ per formula unit, formation energy -264 kcal/mol